Relaxed crystal structure (calculated, machine-learned potential, ±0.05 eV per atom)

### Na3CuH6P2NO13
Space group P2_1/m (No. 11), 52 atoms in the conventional cell
Cell: a = 7.214 Å, b = 8.187 Å, c = 9.872 Å, β = 107.37 °
Na ×4 at 0.4691 0.4656 0.6790; neighbours 6 O at 2.27–2.66 Å
Na ×2 at 0.6606 0.7500 0.9299; neighbours 7 O at 2.34–3.05 Å
Cu ×2 at 0.0000 0.5000 0.5000; neighbours 4 O at 1.94 Å
P ×2 at 0.1741 0.7500 0.7475; neighbours 4 O at 1.50–1.62 Å
P ×2 at 0.7690 0.7500 0.6286; neighbours 4 O at 1.50–1.62 Å
H ×4 at 0.6991 0.3929 0.9800; neighbours 1 O at 0.98 Å
H ×4 at 0.8305 0.4275 0.8871; neighbours 1 O at 0.97 Å
H ×2 at 0.7654 0.2500 0.6351; neighbours 1 O at 0.97 Å
H ×2 at 0.5887 0.2500 0.5023; neighbours 1 O at 0.97 Å
N ×2 at 0.1208 0.2500 0.7774; neighbours 3 O at 1.25 Å
O ×2 at 0.3180 0.7500 0.8934; neighbours 1 P at 1.50 Å, 1 Na at 2.39 Å
O ×4 at 0.1858 0.5955 0.6652; neighbours 1 P at 1.52 Å, 1 Cu at 1.94 Å, 1 Na at 2.27 Å
O ×2 at 0.9589 0.7500 0.7670; neighbours 2 P at 1.62 Å, 1 Na at 3.05 Å
O ×4 at 0.7781 0.5945 0.5463; neighbours 1 P at 1.52 Å, 1 Cu at 1.95 Å, 1 Na at 2.45 Å
O ×2 at 0.5956 0.7500 0.6834; neighbours 1 P at 1.50 Å, 3 Na at 2.34–2.50 Å
O ×2 at 0.3011 0.2500 0.8070; neighbours 1 N at 1.25 Å, 3 Na at 2.53–2.66 Å
O ×2 at 0.0424 0.2500 0.8749; neighbours 1 N at 1.25 Å, 1 Na at 2.42 Å
O ×2 at 0.0162 0.2500 0.6508; neighbours 1 N at 1.25 Å
O ×4 at 0.7129 0.4654 0.9046; neighbours 2 H at 0.97 Å, 2 Na at 2.39 Å
O ×2 at 0.6242 0.2500 0.6052; neighbours 2 H at 0.97 Å, 2 Na at 2.32 Å
Volume 278.2 Å³ per formula unit, formation energy −42.81 eV per formula unit

* * *

Relaxed crystal structures

Cu2H10N4O17
Space group C2/c (No. 15), 132 atoms in the conventional cell
Cell: a = 21.973 Å, b = 4.886 Å, c = 15.832 Å, β = 133.30 °
Cu ×8; neighbours 5 O at 1.95–2.35 Å
H ×8; neighbours 1 O at 0.98 Å
H ×8; neighbours 1 O at 0.98 Å
H ×8; neighbours 1 O at 0.98 Å
H ×8; neighbours 1 O at 0.99 Å
H ×8; neighbours 1 O at 0.97 Å
N ×8; neighbours 3 O at 1.24–1.27 Å
N ×8; neighbours 3 O at 1.22–1.29 Å
O ×8; neighbours 1 N at 1.24 Å
O ×8; neighbours 1 N at 1.27 Å, 1 Cu at 2.00 Å
O ×8; neighbours 1 N at 1.24 Å
O ×8; neighbours 1 N at 1.22 Å
O ×8; neighbours 1 N at 1.24 Å, 1 Cu at 2.35 Å
O ×8; neighbours 1 N at 1.29 Å, 1 Cu at 1.97 Å
O ×8; neighbours 2 H at 0.98 Å, 1 Cu at 1.95 Å
O ×8; neighbours 2 H at 0.98 Å, 1 Cu at 1.95 Å
O ×4; neighbours 2 H at 0.97 Å
Volume 309.2 Å³ per formula unit, formation energy -24.16 eV per formula unit

Cu2H3NO6
Space group P2_12_12_1 (No. 19), 48 atoms in the conventional cell
Cell: a = 5.576 Å, b = 6.030 Å, c = 13.734 Å
Cu ×4; neighbours 6 O at 1.98–2.39 Å
Cu ×4; neighbours 6 O at 1.92–2.47 Å
H ×4; neighbours 1 O at 0.97 Å
H ×4; neighbours 1 O at 0.97 Å
H ×4; neighbours 1 O at 0.97 Å
N ×4; neighbours 3 O at 1.24–1.27 Å
O ×4; neighbours 1 N at 1.27 Å, 3 Cu at 2.34–2.47 Å
O ×4; neighbours 1 H at 0.97 Å, 3 Cu at 1.92–2.30 Å
O ×4; neighbours 1 N at 1.24 Å
O ×4; neighbours 1 N at 1.24 Å
O ×4; neighbours 1 H at 0.97 Å, 3 Cu at 1.98 Å
O ×4; neighbours 1 H at 0.97 Å, 3 Cu at 1.98 Å
Volume 115.5 Å³ per formula unit, formation energy -9.55 eV per formula unit

CuH6N4O5
Space group C2/c (No. 15), 128 atoms in the conventional cell
Cell: a = 10.014 Å, b = 8.124 Å, c = 15.193 Å, β = 98.08 °
Cu ×8; neighbours 3 O at 1.92–2.16 Å
H ×8; neighbours 1 N at 1.02 Å
H ×8; neighbours 1 N at 1.02 Å
H ×8; neighbours 1 N at 1.02 Å
H ×8; neighbours 1 N at 1.02 Å
H ×8; neighbours 1 O at 0.97 Å
H ×8; neighbours 1 O at 0.97 Å
N ×8; neighbours 2 H at 1.02 Å, 1 N at 1.40 Å
N ×8; neighbours 2 H at 1.02 Å, 1 N at 1.31 Å
N ×8; neighbours 2 O at 1.31 Å, 1 N at 1.40 Å
N ×8; neighbours 2 O at 1.22–1.25 Å, 1 N at 1.31 Å
O ×8; neighbours 1 N at 1.31 Å, 1 Cu at 1.92 Å
O ×8; neighbours 1 N at 1.32 Å, 1 Cu at 1.93 Å
O ×8; neighbours 1 N at 1.22 Å
O ×8; neighbours 1 N at 1.25 Å
O ×8; neighbours 2 H at 0.97 Å, 1 Cu at 2.16 Å
Volume 153.0 Å³ per formula unit, formation energy -4.17 eV per formula unit